Crystal structures (computed, ±6 kJ/mol per atom)

### Li5VO3F2
Space group Cm (No. 8), 22 atoms in the conventional cell
Cell: a = 9.771 Å, b = 3.844 Å, c = 5.899 Å, β = 112.73 °
Li ×2 at 0.6784 0.0000 0.8500; neighbours 3 O at 1.96–2.01 Å, 1 F at 2.08 Å
Li ×2 at 0.6908 0.0000 0.3456; neighbours 3 F at 1.92–2.01 Å, 2 O at 1.95 Å
Li ×2 at 0.7803 0.5000 0.6821; neighbours 4 O at 1.91–2.45 Å, 1 F at 1.93 Å
Li ×2 at 0.8130 0.5000 0.1260; neighbours 2 O at 1.96–1.98 Å, 3 F at 1.97–1.99 Å
Li ×2 at 0.9643 0.0000 0.5384; neighbours 2 O at 1.84–1.88 Å, 1 F at 1.88 Å
V ×2 at 0.9958 0.0000 0.9935; neighbours 4 O at 1.90–1.98 Å, 2 F at 2.15–2.23 Å
O ×2 at 0.6339 0.5000 0.8217; neighbours 5 Li at 1.84–1.96 Å, 1 V at 1.98 Å
O ×2 at 0.4994 0.0000 0.0679; neighbours 3 Li at 1.95–2.45 Å, 2 V at 1.97 Å
O ×2 at 0.8276 0.0000 0.6912; neighbours 5 Li at 1.88–2.01 Å, 1 V at 1.90 Å
F ×2 at 0.6908 0.5000 0.3279; neighbours 4 Li at 1.92–1.99 Å, 1 V at 2.15 Å
F ×2 at 0.8465 0.0000 0.2005; neighbours 5 Li at 1.88–2.08 Å, 1 V at 2.23 Å
Volume 102.2 Å³ per formula unit, formation energy -2694 kJ/mol

### Gd3BiRu4O14
Space group R-3m (No. 166), 66 atoms in the conventional cell
Cell: a = 7.234 Å, c = 17.572 Å
Gd ×9 at 0.3333 0.1667 0.6667; neighbours 8 O at 2.20–2.47 Å
Bi ×3 at 0.6667 0.3333 0.8333; neighbours 8 O at 2.24–2.50 Å
Ru ×3 at 0.0000 0.0000 0.0000; neighbours 6 O at 2.00 Å
Ru ×9 at 0.6667 0.8333 0.8333; neighbours 6 O at 1.99 Å
O ×18 at 0.4730 0.9459 0.6115; neighbours 2 Ru at 1.99 Å, 2 Gd at 2.47 Å
O ×18 at 0.8625 0.7250 0.8059; neighbours 2 Ru at 1.99 Å, 1 Gd at 2.47 Å, 1 Bi at 2.50 Å
O ×6 at 0.6667 0.3333 0.7057; neighbours 3 Gd at 2.20 Å, 1 Bi at 2.24 Å
Volume 265.4 Å³ per formula unit, formation energy -4333 kJ/mol
Same arrangement of atoms: Y3BiSn4O14, Nd3HoZr4O14, La3YTi4O14, LaY3Ti4O14

### FeOF
Space group Pm (No. 6), 36 atoms in the conventional cell
Cell: a = 9.242 Å, b = 3.029 Å, c = 13.851 Å, β = 90.18 °
Fe ×1 at 0.0089 0.0000 0.0046; neighbours 5 O at 1.94–1.99 Å, 1 F at 2.13 Å
Fe ×1 at 0.4951 0.0000 0.0073; neighbours 4 O at 1.90–1.95 Å, 2 F at 2.10 Å
Fe ×1 at 0.2522 0.5000 0.1490; neighbours 3 O at 1.84–1.86 Å, 3 F at 2.13–2.21 Å
Fe ×1 at 0.7497 0.5000 0.1455; neighbours 3 O at 1.83–1.87 Å, 3 F at 2.19–2.21 Å
Fe ×1 at 0.0052 0.0000 0.3384; neighbours 1 O at 1.84 Å, 5 F at 1.97–1.99 Å
Fe ×1 at 0.4976 0.0000 0.3435; neighbours 3 O at 1.90–1.92 Å, 3 F at 2.03–2.07 Å
Fe ×1 at 0.7211 0.5000 0.4996; neighbours 3 O at 1.86–1.88 Å, 3 F at 2.13–2.16 Å
Fe ×1 at 0.2469 0.5000 0.4867; neighbours 3 O at 1.87–1.93 Å, 3 F at 2.07–2.09 Å
Fe ×1 at 0.9921 0.0000 0.6771; neighbours 2 O at 1.88 Å, 4 F at 1.95–2.10 Å
Fe ×1 at 0.5120 0.0000 0.6679; neighbours 3 O at 1.87–1.92 Å, 3 F at 2.06–2.11 Å
Fe ×1 at 0.2586 0.5000 0.8554; neighbours 3 O at 1.84–1.89 Å, 3 F at 2.15–2.18 Å
Fe ×1 at 0.7446 0.5000 0.8219; neighbours 3 O at 1.91–1.94 Å, 3 F at 2.01–2.05 Å
O ×1 at 0.4077 0.5000 0.0662; neighbours 3 Fe at 1.84–1.90 Å
O ×1 at 0.9060 0.5000 0.0645; neighbours 3 Fe at 1.83–1.97 Å
O ×1 at 0.1528 0.0000 0.1070; neighbours 3 Fe at 1.86–1.94 Å
O ×1 at 0.6522 0.0000 0.1005; neighbours 3 Fe at 1.87–1.94 Å
O ×1 at 0.4018 0.5000 0.4003; neighbours 3 Fe at 1.87–1.92 Å
O ×1 at 0.1441 0.0000 0.4337; neighbours 3 Fe at 1.84–1.93 Å
O ×1 at 0.6567 0.0000 0.4311; neighbours 3 Fe at 1.88–1.90 Å
O ×1 at 0.5909 0.5000 0.6014; neighbours 3 Fe at 1.86–1.92 Å
O ×1 at 0.9032 0.5000 0.7305; neighbours 3 Fe at 1.88–1.94 Å
O ×1 at 0.6472 0.0000 0.7689; neighbours 3 Fe at 1.87–1.91 Å
O ×1 at 0.3622 0.0000 0.8980; neighbours 3 Fe at 1.89–1.95 Å
O ×1 at 0.0980 0.5000 0.9336; neighbours 3 Fe at 1.84–1.99 Å
F ×1 at 0.3479 0.0000 0.2364; neighbours 3 Fe at 2.03–2.13 Å
F ×1 at 0.8521 0.0000 0.2396; neighbours 3 Fe at 1.97–2.21 Å
F ×1 at 0.0966 0.5000 0.2701; neighbours 3 Fe at 1.98–2.21 Å
F ×1 at 0.5981 0.5000 0.2669; neighbours 3 Fe at 2.07–2.19 Å
F ×1 at 0.9003 0.5000 0.3999; neighbours 3 Fe at 1.99–2.16 Å
F ×1 at 0.3384 0.0000 0.5682; neighbours 3 Fe at 2.07–2.11 Å
F ×1 at 0.8537 0.0000 0.5622; neighbours 3 Fe at 2.04–2.13 Å
F ×1 at 0.0987 0.5000 0.6006; neighbours 3 Fe at 2.09 Å
F ×1 at 0.3921 0.5000 0.7288; neighbours 3 Fe at 2.06–2.15 Å
F ×1 at 0.1589 0.0000 0.7640; neighbours 3 Fe at 1.95–2.18 Å
F ×1 at 0.8462 0.0000 0.8955; neighbours 3 Fe at 2.05–2.13 Å
F ×1 at 0.6103 0.5000 0.9353; neighbours 3 Fe at 2.01–2.10 Å
Volume 32.3 Å³ per formula unit, formation energy -601 kJ/mol

### MnCd3Te4
Space group Pmm2 (No. 25), 8 atoms in the conventional cell
Cell: a = 4.558 Å, b = 9.104 Å, c = 6.419 Å
Mn ×1 at 0.0000 0.0000 0.4981; neighbours 4 Te at 2.74 Å
Cd ×2 at 0.5000 0.7527 1.0000; neighbours 4 Te at 2.80 Å
Cd ×1 at 0.0000 0.5000 0.5015; neighbours 4 Te at 2.80 Å
Te ×2 at 0.0000 0.7550 0.7461; neighbours 1 Mn at 2.74 Å, 3 Cd at 2.80 Å
Te ×1 at 0.5000 0.5000 0.2482; neighbours 4 Cd at 2.80 Å
Te ×1 at 0.5000 0.0000 0.2602; neighbours 2 Mn at 2.74 Å, 2 Cd at 2.80 Å
Volume 266.3 Å³ per formula unit, formation energy -419 kJ/mol

### Cs2Sr2O3
Space group P2_1/c (No. 14), 14 atoms in the conventional cell
Cell: a = 7.081 Å, b = 7.395 Å, c = 7.339 Å, β = 116.50 °
Cs ×4 at 0.8264 0.3520 0.5783; neighbours 6 O at 2.98–3.89 Å
Sr ×4 at 0.6651 0.6204 0.9291; neighbours 4 O at 2.36–2.44 Å
O ×2 at 0.0000 0.5000 0.0000; neighbours 2 Sr at 2.36 Å, 4 Cs at 2.98–3.04 Å
O ×4 at 0.6024 0.8907 0.7295; neighbours 3 Sr at 2.40–2.44 Å, 4 Cs at 3.01–3.89 Å
Volume 172.0 Å³ per formula unit, formation energy -1469 kJ/mol

### U3Fe4Ge4
Space group Immm (No. 71), 22 atoms in the conventional cell
Cell: a = 4.106 Å, b = 6.583 Å, c = 13.650 Å
U ×2 at 0.5000 0.5000 0.0000; neighbours 6 Ge at 2.88 Å, 8 Fe at 3.40 Å, 6 U at 3.76–4.11 Å
U ×4 at 0.0000 0.5000 0.6336; neighbours 6 Fe at 2.91 Å, 8 Ge at 2.94–3.46 Å, 5 U at 3.65–4.11 Å
Fe ×8 at 0.5000 0.8024 0.6745; neighbours 4 Ge at 2.48–2.52 Å, 3 Fe at 2.60–2.99 Å, 5 U at 2.91–3.40 Å
Ge ×4 at 0.5000 0.5000 0.7879; neighbours 6 Fe at 2.48–2.52 Å, 5 U at 2.90–3.46 Å
Ge ×4 at 0.0000 0.1932 0.0000; neighbours 2 Fe at 2.49 Å, 1 Ge at 2.54 Å, 6 U at 2.88–3.03 Å
Volume 184.5 Å³ per formula unit, formation energy -424 kJ/mol

### CsVBr3
Space group P6_3/mmc (No. 194), 10 atoms in the conventional cell
Cell: a = 7.489 Å, c = 6.291 Å
Cs ×2 at 0.6667 0.3333 0.2500; neighbours 12 Br at 3.74–3.85 Å
V ×2 at 0.0000 0.0000 0.5000; neighbours 6 Br at 2.63 Å
Br ×6 at 0.1621 0.8379 0.2500; neighbours 2 V at 2.63 Å, 4 Cs at 3.74–3.85 Å
Volume 152.8 Å³ per formula unit, formation energy -779 kJ/mol
Same arrangement of atoms: TlNiCl3, CsTiCl3, BaTaSe3, BaNiO3

### Pm2Se3
Space group Pnma (No. 62), 20 atoms in the conventional cell
Cell: a = 11.288 Å, b = 4.108 Å, c = 10.969 Å
Pm ×4 at 0.6933 0.7500 0.9958; neighbours 8 Se at 3.00–3.44 Å
Pm ×4 at 0.5106 0.7500 0.3131; neighbours 7 Se at 2.91–2.96 Å
Se ×4 at 0.8794 0.2500 0.0557; neighbours 5 Pm at 2.91–3.01 Å
Se ×4 at 0.4541 0.7500 0.8746; neighbours 5 Pm at 2.94–3.01 Å
Se ×4 at 0.7715 0.7500 0.2987; neighbours 5 Pm at 2.95–3.44 Å
Volume 127.2 Å³ per formula unit, formation energy -1078 kJ/mol

* * *

Crystal structures (±3 kJ/mol per atom)

### Na8Sc3NbSi5SO24
Space group P1 (No. 1), 126 atoms in the conventional cell
Cell: a = 9.060 Å, b = 9.067 Å, c = 21.802 Å, α = 90.09 °, β = 90.06 °, γ = 119.93 °
Na: neighbours 6 to 9 O at 2.27–3.04 Å
Sc: neighbours 6 O at 1.96–2.42 Å
Nb: neighbours 6 O at 1.85–2.29 Å
Si: neighbours 4 O at 1.59–1.70 Å
S: neighbours 4 O at 1.46–1.49 Å
O: neighbours 0 to 1 Si at 1.59–1.70 Å, 0 to 1 Sc at 1.96–2.42 Å, 1 to 3 Na at 2.27–3.04 Å, 0 to 1 S at 1.46–1.49 Å, 0 to 1 Nb at 1.85–2.29 Å
Volume 517.3 Å³ per formula unit, formation energy -11711 kJ/mol

---

### FeBi5Ti3O15
Space group P1 (No. 1), 24 atoms in the conventional cell
Cell: a = 3.857 Å, b = 3.931 Å, c = 20.588 Å, α = 84.85 °, β = 84.94 °, γ = 89.21 °
Ti ×1 at 0.5977 0.5789 0.8983; neighbours 6 O at 1.76–2.18 Å
Ti ×1 at 0.3790 0.3762 0.3095; neighbours 6 O at 1.71–2.39 Å
Ti ×1 at 0.6980 0.6597 0.6977; neighbours 6 O at 1.79–2.17 Å
Fe ×1 at 0.4890 0.4957 0.0989; neighbours 6 O at 1.90–2.21 Å
Bi ×1 at 0.9666 0.9780 0.0110; neighbours 9 O at 2.19–2.91 Å
Bi ×1 at 0.1394 0.0339 0.7962; neighbours 7 O at 2.19–2.83 Å
Bi ×1 at 0.8538 0.8508 0.2131; neighbours 7 O at 2.15–2.90 Å
Bi ×1 at 0.1520 0.1435 0.5716; neighbours 7 O at 2.16–2.92 Å
Bi ×1 at 0.7557 0.7404 0.4491; neighbours 5 O at 2.18–2.64 Å
O ×1 at 0.0086 0.5487 0.0859; neighbours 2 Fe at 1.90–2.01 Å, 2 Bi at 2.20–2.85 Å
O ×1 at 0.6158 0.1320 0.8985; neighbours 2 Ti at 1.76–2.18 Å, 2 Bi at 2.80–2.83 Å
O ×1 at 0.5325 0.0209 0.0857; neighbours 2 Fe at 1.91–2.07 Å, 2 Bi at 2.19–2.79 Å
O ×1 at 0.1130 0.6580 0.8894; neighbours 2 Ti at 1.91–2.01 Å, 2 Bi at 2.31–2.91 Å
O ×1 at 0.9006 0.4264 0.2879; neighbours 2 Ti at 1.94–2.03 Å, 2 Bi at 2.18–2.87 Å
O ×1 at 0.7065 0.2038 0.7071; neighbours 2 Ti at 1.79–2.17 Å, 2 Bi at 2.63–2.78 Å
O ×1 at 0.4212 0.9043 0.2886; neighbours 2 Ti at 1.94–2.09 Å, 2 Bi at 2.20–2.81 Å
O ×1 at 0.1958 0.7162 0.7141; neighbours 2 Ti at 1.95–2.00 Å, 1 Bi at 2.19 Å
O ×1 at 0.5880 0.5990 0.9917; neighbours 1 Ti at 1.93 Å, 3 Bi at 2.19–2.84 Å, 1 Fe at 2.21 Å
O ×1 at 0.7557 0.2415 0.5041; neighbours 4 Bi at 2.16–2.62 Å
O ×1 at 0.2498 0.7485 0.5049; neighbours 4 Bi at 2.17–2.65 Å
O ×1 at 0.7596 0.7480 0.6090; neighbours 1 Ti at 1.82 Å, 3 Bi at 2.22–2.92 Å
O ×1 at 0.3433 0.3455 0.3930; neighbours 1 Ti at 1.71 Å, 1 Bi at 2.64 Å
O ×1 at 0.6573 0.7146 0.8015; neighbours 2 Ti at 2.01–2.16 Å, 2 Bi at 2.25–2.35 Å
O ×1 at 0.4736 0.4880 0.1932; neighbours 1 Fe at 1.93 Å, 3 Bi at 2.15–2.90 Å, 1 Ti at 2.39 Å
Volume 309.7 Å³ per formula unit, formation energy -4720 kJ/mol